# Ce5Si3 polymorphs (calculated, machine-learned potential, ±1.2 kcal/mol)

a) I4/mcm, 202.0 Å³ per formula unit, energy above the lowest 0.0 kcal/mol
   Ce: 5 Si at 3.03–3.15 Å, 11 Ce at 3.08–4.05 Å
   Ce: 6 Si at 3.13–3.33 Å, 8 Ce at 3.49 Å
   Si: 1 Si at 2.50 Å, 8 Ce at 3.03–3.13 Å
   Si: 10 Ce at 3.15–3.33 Å
b) P6_3/mcm, 219.2 Å³ per formula unit, energy above the lowest 9.6 kcal/mol
   Ce: 6 Si at 3.17 Å, 11 Ce at 3.27–5.08 Å
   Ce: 5 Si at 3.02–3.49 Å, 10 Ce at 3.73–3.95 Å
   Si: 9 Ce at 3.02–3.49 Å

---

# Ce5Sn3 polymorphs (±7 meV/atom)

1) I4/mcm, 246.5 Å³ per formula unit, relative energy 36 meV/atom
   Ce: 6 Sn at 3.28–3.53 Å, 8 Ce at 3.77 Å
   Ce: 5 Sn at 3.19–3.41 Å, 11 Ce at 3.39–4.39 Å
   Sn: 10 Ce at 3.41–3.53 Å
   Sn: 1 Sn at 3.08 Å, 8 Ce at 3.19–3.30 Å
2) P6_3/mcm, 254.8 Å³ per formula unit, relative energy 23 meV/atom
   Ce: 6 Sn at 3.34 Å, 8 Ce at 3.37–3.97 Å
   Ce: 5 Sn at 3.21–3.63 Å, 10 Ce at 3.97–4.08 Å
   Sn: 9 Ce at 3.21–3.63 Å
3) I4/mcm, 241.6 Å³ per formula unit, relative energy 0 meV/atom
   Ce: 6 Sn at 3.29–3.55 Å, 9 Ce at 3.50–4.16 Å
   Ce: 10 Ce at 3.07–3.99 Å, 4 Sn at 3.23 Å
   Sn: 10 Ce at 3.23–3.55 Å
   Sn: 2 Sn at 3.07 Å, 8 Ce at 3.32 Å

---

# CeAgAs2 polymorphs (±0.6 kcal/mol)

a) Pbcm, 85.2 Å³ per formula unit, energy above the lowest 0.0 kcal/mol; a = 5.743 Å, b = 20.793 Å, c = 5.711 Å
   Ce (0.986, 0.384, 0.750): 8 As at 3.00–3.15 Å, 4 Ag at 3.44 Å, 4 Ce at 4.05 Å
   Ce (0.487, 0.113, 0.750): 8 As at 3.02–3.17 Å, 4 Ag at 3.49 Å, 4 Ce at 4.05 Å
   Ag (0.236, 0.250, 0.500): 4 As at 2.74 Å, 4 Ag at 2.86–2.88 Å, 4 Ce at 3.44–3.50 Å
   Ag (0.735, 0.250, 0.500): 4 As at 2.75 Å, 4 Ag at 2.86–2.88 Å, 4 Ce at 3.44–3.49 Å
   As (0.486, 0.160, 0.250): 4 Ag at 2.75 Å, 4 Ce at 3.01 Å
   As (0.013, 0.661, 0.750): 4 Ag at 2.74 Å, 4 Ce at 3.00–3.04 Å
   As (0.230, 0.499, 0.977): 2 As at 2.60–2.66 Å, 4 Ce at 3.08–3.17 Å
b) C2/c, 85.2 Å³ per formula unit, energy above the lowest 0.1 kcal/mol; a = 5.721 Å, b = 5.721 Å, c = 20.835 Å, β = 90.7 °
   Ce (0.256, 0.012, 0.385): 8 As at 3.01–3.17 Å, 4 Ag at 3.46 Å, 4 Ce at 4.05 Å
   Ag (0.000, 0.237, 0.750): 4 As at 2.74 Å, 4 Ag at 2.86 Å, 4 Ce at 3.46 Å
   Ag (0.000, 0.262, 0.250): 4 As at 2.74 Å, 4 Ag at 2.86 Å, 4 Ce at 3.46 Å
   As (0.255, 0.488, 0.839): 4 Ag at 2.74 Å, 4 Ce at 3.01 Å
   As (0.020, 0.230, 0.999): 2 As at 2.64 Å, 4 Ce at 3.07–3.17 Å
c) P4/nmm, 84.5 Å³ per formula unit, energy above the lowest 0.1 kcal/mol; a = 4.042 Å, c = 10.345 Å; origin choice 2
   Ce (0.250, 0.250, 0.772): 8 As at 3.01–3.10 Å, 4 Ag at 3.47 Å, 4 Ce at 4.04 Å
   Ag (0.250, 0.750, 0.500): 4 As at 2.74 Å, 4 Ag at 2.86 Å, 4 Ce at 3.47 Å
   As (0.250, 0.250, 0.321): 4 Ag at 2.74 Å, 4 Ce at 3.01 Å
   As (0.250, 0.750, 0.000): 4 Ce at 3.10 Å

---

# CeAgPb polymorphs (±1.9 kJ/mol)

1) P-3m1, 80.3 Å³ per formula unit, relative energy 88.6 kJ/mol
   Ce: 6 Pb at 3.27–3.86 Å, 6 Ag at 3.29–3.35 Å, 8 Ce at 3.43–4.92 Å
   Ag: 3 Ag at 2.84 Å, 1 Pb at 3.27 Å, 6 Ce at 3.29–3.35 Å
   Pb: 3 Pb at 3.01 Å, 6 Ce at 3.27–3.86 Å, 1 Ag at 3.27 Å

2) P6_3mc, 77.3 Å³ per formula unit, relative energy 0.0 kJ/mol
   Ce: 6 Ag at 3.18–3.61 Å, 6 Pb at 3.25–3.52 Å, 8 Ce at 3.84–4.82 Å
   Ag: 4 Pb at 2.85–3.23 Å, 6 Ce at 3.18–3.61 Å
   Pb: 4 Ag at 2.85–3.23 Å, 6 Ce at 3.25–3.52 Å